Crystal structure (calculated, ±3 kJ/mol per atom)

Cs2AgNbF6
Space group I4/mmm (No. 139), 20 atoms in the conventional cell
Cell: a = 6.358 Å, c = 9.044 Å
Cs ×4 at 0.5000 0.0000 0.7500
Nb ×2 at 0.0000 0.0000 0.0000
Ag ×2 at 0.5000 0.5000 0.0000
F ×8 at 0.7719 0.7719 0.0000
F ×4 at 0.0000 0.0000 0.7639
Volume 182.8 Å³ per formula unit, formation energy -2545 kJ/mol